# Relaxed crystal structures (computed, from a machine-learned potential, ±5 kJ/mol per atom)

### Ca2NI
Space group P6_3/mmc (No. 194), 8 atoms in the conventional cell
Cell: a = 3.791 Å, c = 14.436 Å
Ca ×4 at 0.3333 0.6667 0.0827; neighbours 3 N at 2.49 Å, 3 I at 3.26 Å
I ×2 at 0.3333 0.6667 0.7500; neighbours 6 Ca at 3.26 Å
N ×2 at 0.0000 0.0000 0.0000; neighbours 6 Ca at 2.49 Å
Volume 89.9 Å³ per formula unit, formation energy −515 kJ/mol

---

### Sr14Mg3La6Ti17O60
Space group P1 (No. 1), 100 atoms in the conventional cell
Cell: a = 5.505 Å, b = 5.506 Å, c = 45.233 Å, α = 86.73 °, β = 86.54 °, γ = 60.06 °
Sr: neighbours 12 O at 2.43–3.14 Å
La: neighbours 12 O at 2.34–3.25 Å
Mg: neighbours 6 O at 2.02–2.06 Å
Ti: neighbours 6 O at 1.85–2.08 Å
O: neighbours 1 to 2 Ti at 1.85–2.08 Å, 0 to 4 Sr at 2.43–3.14 Å, 0 to 4 La at 2.34–3.25 Å, 0 to 1 Mg at 2.02–2.06 Å
Volume 1185.4 Å³ per formula unit, formation energy −33905 kJ/mol

---

### Mg5Si6O18
Space group Pbcn (No. 60), 116 atoms in the conventional cell
Cell: a = 9.440 Å, b = 27.464 Å, c = 5.216 Å
Mg ×4 at 0.0000 0.0229 0.2500; neighbours 6 O at 1.95–2.15 Å
Mg ×4 at 0.5000 0.4123 0.2500; neighbours 6 O at 2.05–2.24 Å
Mg ×4 at 0.0000 0.1530 0.2500; neighbours 6 O at 1.96–2.13 Å
Mg ×4 at 0.5000 0.2958 0.2500; neighbours 6 O at 1.98–2.11 Å
Mg ×4 at 0.0000 0.2607 0.2500; neighbours 6 O at 2.02–2.28 Å
Si ×8 at 0.7890 0.4714 0.3995; neighbours 4 O at 1.61 Å
Si ×8 at 0.7837 0.3598 0.4241; neighbours 4 O at 1.61–1.64 Å
Si ×8 at 0.7068 0.1982 0.4236; neighbours 4 O at 1.59–1.66 Å
O ×8 at 0.9322 0.0876 0.3394; neighbours 3 Mg at 1.95–2.24 Å
O ×8 at 0.8463 0.5004 0.1501; neighbours 2 Si at 1.61 Å
O ×8 at 0.6172 0.4712 0.3982; neighbours 1 Si at 1.62 Å, 3 Mg at 1.96–2.15 Å
O ×8 at 0.8400 0.4151 0.3902; neighbours 2 Si at 1.62 Å
O ×8 at 0.6142 0.3556 0.3998; neighbours 1 Si at 1.61 Å, 3 Mg at 2.05–2.13 Å
O ×8 at 0.6608 0.1621 0.1925; neighbours 2 Si at 1.61 Å
O ×8 at 0.8512 0.3256 0.1976; neighbours 2 Si at 1.64–1.66 Å, 1 Mg at 2.28 Å
O ×8 at 0.8783 0.2036 0.4202; neighbours 1 Si at 1.63 Å, 3 Mg at 2.01–2.14 Å
O ×8 at 0.6187 0.2474 0.4301; neighbours 1 Si at 1.59 Å, 2 Mg at 1.98–2.02 Å
Volume 338.1 Å³ per formula unit, formation energy −8547 kJ/mol

---

### Ba5As2S2O12
Space group Pm (No. 6), 42 atoms in the conventional cell
Cell: a = 10.463 Å, b = 7.666 Å, c = 10.487 Å, β = 119.78 °
Ba ×1 at 0.0078 0.0000 0.7716; neighbours 6 O at 2.74–3.12 Å, 2 S at 3.16 Å
Ba ×1 at 0.2331 0.0000 0.2354; neighbours 6 O at 2.64–3.21 Å, 2 S at 3.09 Å
Ba ×1 at 0.7518 0.0000 0.9812; neighbours 6 O at 2.65–3.06 Å, 2 S at 3.13 Å
Ba ×1 at 0.9864 0.5000 0.2310; neighbours 6 O at 2.65–2.97 Å, 2 S at 3.08 Å
Ba ×1 at 0.7714 0.5000 0.7601; neighbours 6 O at 2.74–3.16 Å, 2 S at 3.16 Å
Ba ×1 at 0.2345 0.5000 0.0034; neighbours 6 O at 2.63–3.25 Å, 2 S at 3.13 Å
Ba ×2 at 0.3331 0.7519 0.6744; neighbours 9 O at 2.67–3.05 Å
Ba ×2 at 0.6633 0.2523 0.3330; neighbours 9 O at 2.68–3.01 Å
As ×1 at 0.6203 0.0000 0.5835; neighbours 4 O at 1.69 Å
As ×1 at 0.4180 0.0000 0.0403; neighbours 4 O at 1.69 Å
As ×1 at 0.0346 0.5000 0.6176; neighbours 4 O at 1.68 Å
As ×1 at 0.5856 0.5000 0.9614; neighbours 4 O at 1.68 Å
S ×2 at 0.0002 0.7500 0.0079; neighbours 6 Ba at 3.08–3.16 Å
S ×1 at 0.9639 0.0000 0.3793; neighbours 4 O at 1.47 Å
S ×1 at 0.3777 0.5000 0.4173; neighbours 4 O at 1.47 Å
O ×2 at 0.9167 0.1574 0.2865; neighbours 1 S at 1.47 Å, 3 Ba at 2.86–3.03 Å
O ×2 at 0.7291 0.1778 0.6312; neighbours 1 As at 1.69 Å, 3 Ba at 2.74–2.91 Å
O ×2 at 0.3696 0.1791 0.0997; neighbours 1 As at 1.69 Å, 3 Ba at 2.77–2.88 Å
O ×2 at 0.0912 0.6787 0.7251; neighbours 1 As at 1.68 Å, 3 Ba at 2.74–2.89 Å
O ×2 at 0.2843 0.6573 0.3711; neighbours 1 S at 1.47 Å, 3 Ba at 2.91–3.05 Å
O ×2 at 0.6289 0.6779 0.8966; neighbours 1 As at 1.68 Å, 3 Ba at 2.72–2.87 Å
O ×1 at 0.1262 0.0000 0.4743; neighbours 1 S at 1.48 Å, 3 Ba at 2.86–3.21 Å
O ×1 at 0.5096 0.0000 0.6578; neighbours 1 As at 1.69 Å, 3 Ba at 2.72–3.06 Å
O ×1 at 0.3392 0.0000 0.8555; neighbours 1 As at 1.69 Å, 3 Ba at 2.67–3.12 Å
O ×1 at 0.8504 0.5000 0.5058; neighbours 1 As at 1.69 Å, 3 Ba at 2.68–3.16 Å
O ×1 at 0.4746 0.5000 0.3518; neighbours 1 S at 1.48 Å, 3 Ba at 2.82–3.25 Å
O ×1 at 0.6706 0.5000 0.1470; neighbours 1 As at 1.69 Å, 3 Ba at 2.75–2.97 Å
O ×1 at 0.5227 0.0000 0.3980; neighbours 1 As at 1.69 Å, 3 Ba at 2.64–2.71 Å
O ×1 at 0.6044 0.0000 0.1264; neighbours 1 As at 1.69 Å, 3 Ba at 2.65–2.74 Å
O ×1 at 0.8911 0.0000 0.4698; neighbours 1 S at 1.48 Å, 3 Ba at 2.77–2.84 Å
O ×1 at 0.4677 0.5000 0.5798; neighbours 1 S at 1.48 Å, 3 Ba at 2.78–2.84 Å
O ×1 at 0.3999 0.5000 0.8792; neighbours 1 As at 1.69 Å, 3 Ba at 2.63–2.71 Å
O ×1 at 0.1258 0.5000 0.5218; neighbours 1 As at 1.70 Å, 3 Ba at 2.65–2.75 Å
Volume 365.0 Å³ per formula unit, formation energy −5270 kJ/mol

---

### H7NO6
Space group P2_1 (No. 4), 56 atoms in the conventional cell
Cell: a = 3.411 Å, b = 9.635 Å, c = 14.314 Å, β = 90.19 °
H ×2 at 0.2657 0.7816 0.9367; neighbours 1 O at 0.97 Å
H ×2 at 0.7661 0.7174 0.5634; neighbours 1 O at 0.97 Å
H ×2 at 0.9128 0.6533 0.8574; neighbours 1 O at 1.03 Å
H ×2 at 0.0053 0.8674 0.8690; neighbours 1 O at 0.97 Å
H ×2 at 0.4147 0.8455 0.6429; neighbours 1 O at 1.03 Å
H ×2 at 0.5073 0.6313 0.6309; neighbours 1 O at 0.97 Å
H ×2 at 0.7331 0.7917 0.1454; neighbours 1 O at 0.97 Å
H ×2 at 0.2330 0.7071 0.3552; neighbours 1 O at 0.97 Å
H ×2 at 0.7524 0.8464 0.2486; neighbours 1 O at 0.97 Å
H ×2 at 0.2500 0.6537 0.2518; neighbours 1 O at 0.97 Å
H ×2 at 0.4014 0.0442 0.0946; neighbours 1 O at 1.00 Å
H ×2 at 0.0818 0.9793 0.1666; neighbours 1 O at 1.02 Å
H ×2 at 0.9018 0.4543 0.4048; neighbours 1 O at 1.00 Å
H ×2 at 0.5796 0.5195 0.3333; neighbours 1 O at 1.02 Å
N ×2 at 0.3512 0.5775 0.0612; neighbours 3 O at 1.24–1.26 Å
N ×2 at 0.8497 0.9213 0.4391; neighbours 3 O at 1.24–1.26 Å
O ×2 at 0.5041 0.6942 0.0492; neighbours 1 N at 1.25 Å
O ×2 at 0.0040 0.8048 0.4512; neighbours 1 N at 1.25 Å
O ×2 at 0.3371 0.4932 0.9941; neighbours 1 N at 1.26 Å
O ×2 at 0.8338 0.0052 0.5063; neighbours 1 N at 1.26 Å
O ×2 at 0.2118 0.5434 0.1379; neighbours 1 N at 1.24 Å
O ×2 at 0.7105 0.9555 0.3622; neighbours 1 N at 1.24 Å
O ×2 at 0.1492 0.7806 0.8749; neighbours 2 H at 0.97 Å
O ×2 at 0.6511 0.7182 0.6252; neighbours 2 H at 0.97 Å
O ×2 at 0.8936 0.8427 0.1900; neighbours 2 H at 0.97 Å
O ×2 at 0.3918 0.6563 0.3105; neighbours 2 H at 0.97 Å
O ×2 at 0.2501 0.0645 0.1527; neighbours 3 H at 1.00–1.03 Å
O ×2 at 0.7483 0.4341 0.3469; neighbours 3 H at 1.00–1.03 Å
Volume 117.6 Å³ per formula unit, formation energy −1193 kJ/mol

---

### Al3BC3
Space group P6_3cm (No. 185), 42 atoms in the conventional cell
Cell: a = 5.885 Å, c = 15.861 Å
Al ×6 at 0.0000 0.3206 0.6229; neighbours 4 C at 2.00–2.04 Å, 3 Al at 2.72–2.96 Å
Al ×6 at 0.3470 0.3470 0.3776; neighbours 4 C at 2.01–2.08 Å, 3 Al at 2.70–2.92 Å
Al ×4 at 0.6667 0.3333 0.2391; neighbours 4 C at 1.97–2.26 Å, 6 Al at 2.72–2.92 Å
Al ×2 at 0.0000 0.0000 0.7665; neighbours 4 C at 1.98–2.13 Å, 6 Al at 2.70–2.96 Å
B ×2 at 0.0000 0.0000 0.9909; neighbours 2 C at 1.43 Å
B ×4 at 0.3333 0.6667 0.0059; neighbours 2 C at 1.44 Å
C ×2 at 0.0000 0.0000 0.9009; neighbours 1 B at 1.43 Å, 4 Al at 2.08–2.13 Å
C ×4 at 0.3333 0.6667 0.0965; neighbours 1 B at 1.44 Å, 4 Al at 2.04–2.26 Å
C ×6 at 0.6670 0.6670 0.7501; neighbours 5 Al at 1.97–2.02 Å
C ×2 at 0.0000 0.0000 0.0817; neighbours 1 B at 1.44 Å, 3 Al at 2.00 Å
C ×4 at 0.3333 0.6667 0.9153; neighbours 1 B at 1.44 Å, 3 Al at 2.01 Å
Volume 79.3 Å³ per formula unit, formation energy −170 kJ/mol

* * *

# Mixtures of solids and their lowest-energy products at 0 K

CaI2 + Ag: no products of lower energy found
13 HfBr4 + 24 Sm -> 13 Hf + 4 Sm6Br13   -7668 ± 80 kJ/mol
RhI3 + SnI2: no products of lower energy found
TaF5 + CrF3: no products of lower energy found
CoBr2 + Bi: no products of lower energy found
Nd2S3 + Al: no products of lower energy found
3 Al2Te3 + 4 CuTe -> Al2Te5 + 4 CuAlTe2   -113 ± 70 kJ/mol
3 PtS2 + 4 Tb -> 3 Pt + 2 Tb2S3   -1990 ± 40 kJ/mol